Relaxed crystal structure (calculated, ±0.05 eV per atom)

Ti3Hg
Space group Pm-3m (No. 221), 4 atoms in the conventional cell
Cell: a = 4.115 Å
Ti ×3 at 0.5000 0.0000 0.5000; neighbours 8 Ti at 2.91 Å, 4 Hg at 2.91 Å
Hg ×1 at 0.0000 0.0000 0.0000; neighbours 12 Ti at 2.91 Å
Volume 69.7 Å³ per formula unit, formation energy -0.57 eV per formula unit